Mixtures of solids and their lowest-energy products at 0 K (computed, machine-learned potential)

MgF2 + Zn: no products of lower energy found

Al2Te3 + 3 Sr ⟶ 2 Al + 3 SrTe
Formation energies (kcal/mol): Al2Te3 -65.20; Sr 0.00; Al 0.00; SrTe -93.24.
ΔE = 2×(0.00) + 3×(-93.24) − 1×(-65.20) − 3×(0.00) ≈ -215 ± 7 kcal/mol

2 HoCl3 + 3 Ca ⟶ 2 Ho + 3 CaCl2
Formation energies (kcal/mol): HoCl3 -231.2; Ca 0.0; Ho 0.0; CaCl2 -191.4.
ΔE = 2×(0.0) + 3×(-191.4) − 2×(-231.2) − 3×(0.0) ≈ -112 ± 5 kcal/mol

SnTe + Os: no products of lower energy found